# Crystal structure (computed, ±1.2 kcal/mol per atom)

SrHg2Pb
Space group Fmmm (No. 69), 16 atoms in the conventional cell
Cell: a = 7.486 Å, b = 7.535 Å, c = 7.620 Å
Sr ×4 at 0.5000 0.0000 0.0000; neighbours 8 Hg at 3.27 Å, 6 Pb at 3.74–3.81 Å
Hg ×8 at 0.7500 0.7500 0.7500; neighbours 4 Sr at 3.27 Å, 4 Pb at 3.27 Å
Pb ×4 at 0.5000 0.5000 0.0000; neighbours 8 Hg at 3.27 Å, 6 Sr at 3.74–3.81 Å
Volume 107.4 Å³ per formula unit, formation energy -42 kcal/mol